## Relaxed crystal structures (computed, ±0.03 eV/atom)

### Na2ZrF6
Space group P2_1/c (No. 14), 36 atoms in the conventional cell
Cell: a = 5.525 Å, b = 5.354 Å, c = 15.962 Å, β = 95.29 °
Na ×4 at 0.6722 0.9970 0.0923; neighbours 7 F at 2.22–2.54 Å
Na ×4 at 0.7544 0.9671 0.7523; neighbours 7 F at 2.24–2.70 Å
Zr ×4 at 0.8249 0.0485 0.4012; neighbours 7 F at 2.00–2.18 Å
F ×4 at 0.1282 0.3243 0.9877; neighbours 2 Zr at 2.14–2.18 Å, 1 Na at 2.46 Å
F ×4 at 0.5684 0.2848 0.8177; neighbours 1 Zr at 2.06 Å, 3 Na at 2.24–2.54 Å
F ×4 at 0.3922 0.2376 0.6361; neighbours 1 Zr at 2.00 Å, 2 Na at 2.26–2.37 Å
F ×4 at 0.9803 0.7868 0.1669; neighbours 1 Zr at 2.04 Å, 3 Na at 2.28–2.36 Å
F ×4 at 0.9336 0.3155 0.1478; neighbours 1 Zr at 2.04 Å, 3 Na at 2.33–2.70 Å
F ×4 at 0.6504 0.2693 0.4768; neighbours 1 Zr at 2.00 Å, 2 Na at 2.22–2.35 Å
Volume 117.5 Å³ per formula unit, formation energy -3.616 eV/atom

### Fe3O5F
Space group Pmn2_1 (No. 31), 18 atoms in the conventional cell
Cell: a = 8.797 Å, b = 4.500 Å, c = 4.509 Å
Fe ×4 at 0.3256 0.7538 0.9885; neighbours 5 O at 1.92–1.97 Å, 1 F at 2.05 Å
Fe ×2 at 0.0000 0.7755 0.0218; neighbours 5 O at 1.77–1.85 Å, 1 F at 2.03 Å
O ×4 at 0.1553 0.9507 0.8088; neighbours 3 Fe at 1.85–1.97 Å
O ×2 at 0.5000 0.9457 0.8000; neighbours 3 Fe at 1.77–1.95 Å
O ×4 at 0.3432 0.4366 0.6925; neighbours 3 Fe at 1.85–1.96 Å
F ×2 at 0.0000 0.4592 0.7012; neighbours 3 Fe at 2.03–2.05 Å
Volume 89.2 Å³ per formula unit, formation energy -1.508 eV/atom